# Mg2ZPm, Z = La, Ce, Pr, Gd, Ho and Tm, space group Fm-3m (No. 225) (calculated, ±1.2 kcal/mol per atom)

compound	a (Å)	volume per formula unit (Å³)	Z–Mg distance (Å)	formation energy (kcal/mol)
Mg2LaPm	7.791	118.2	3.37	-11
Mg2CePm	7.725	115.3	3.35	-9
Mg2PrPm	7.701	114.2	3.33	-11
Mg2GdPm	7.626	110.9	3.30	-11
Mg2HoPm	7.583	109.0	3.28	-10
Mg2TmPm	7.568	108.4	3.28	-9

# Mg2RTm, R = La, Ce, Dy, Ho and Er, space group Fm-3m (No. 225) (±0.05 eV per atom)

| compound | a (Å) | formation energy (eV per formula unit) |
| --- | --- | --- |
| Mg2LaTm | 7.689 | −0.41 |
| Mg2CeTm | 7.622 | −0.36 |
| Mg2DyTm | 7.496 | −0.38 |
| Mg2HoTm | 7.484 | −0.37 |
| Mg2ErTm | 7.474 | −0.35 |